## Polymorphs of GdFe3B4O12 (calculated, machine-learned potential, ±13 kJ/mol)

a) R32, 197.8 Å³ per formula unit, energy above the lowest 0.9 kJ/mol
   Gd: 12 O at 2.35–3.15 Å
   Fe: 6 O at 1.96–2.03 Å
   B: 3 O at 1.37 Å
   O: 1 B at 1.37 Å, 1 to 2 Fe at 1.96–2.03 Å, 0 to 2 Gd at 2.35–3.15 Å

b) P3_121, 197.0 Å³ per formula unit, energy above the lowest 0.0 kJ/mol
   Gd: 10 O at 2.34–3.14 Å
   Fe: 6 O at 1.96–2.05 Å
   B: 3 O at 1.36–1.38 Å
   O: 1 B at 1.36–1.38 Å, 1 to 2 Fe at 1.96–2.05 Å, 0 to 2 Gd at 2.34–3.14 Å


## Crystal structures (±0.05 eV/atom)

GdB3O6
Space group Pnma (No. 62), 160 atoms in the conventional cell
Cell: a = 15.968 Å, b = 7.402 Å, c = 12.266 Å
Gd ×4; neighbours 9 O at 2.29–2.99 Å
Gd ×4; neighbours 8 O at 2.29–2.83 Å
Gd ×4; neighbours 10 O at 2.35–2.99 Å
Gd ×4; neighbours 11 O at 2.31–3.20 Å
B ×8; neighbours 4 O at 1.43–1.52 Å
B ×8; neighbours 4 O at 1.45–1.50 Å
B ×8; neighbours 4 O at 1.44–1.51 Å
B ×8; neighbours 4 O at 1.45 Å
B ×8; neighbours 4 O at 1.45–1.52 Å
B ×8; neighbours 4 O at 1.44–1.51 Å
O ×4; neighbours 2 B at 1.46 Å, 2 Gd at 2.39–2.99 Å
O ×8; neighbours 2 B at 1.43–1.45 Å, 1 Gd at 2.29 Å
O ×8; neighbours 2 B at 1.45–1.46 Å, 2 Gd at 2.39–2.99 Å
O ×8; neighbours 2 B at 1.44 Å, 1 Gd at 2.30 Å
O ×8; neighbours 3 B at 1.50–1.52 Å
O ×8; neighbours 2 B at 1.48–1.51 Å, 2 Gd at 2.41–2.50 Å
O ×4; neighbours 2 B at 1.51 Å, 2 Gd at 2.37–2.61 Å
O ×4; neighbours 2 B at 1.44 Å, 1 Gd at 2.31 Å
O ×8; neighbours 1 B at 1.44 Å, 3 Gd at 2.29–2.55 Å
O ×8; neighbours 2 B at 1.46 Å, 2 Gd at 2.35–3.12 Å
O ×4; neighbours 2 B at 1.45 Å, 1 Gd at 2.61 Å
O ×4; neighbours 2 B at 1.49 Å, 2 Gd at 2.55–2.83 Å
O ×4; neighbours 2 B at 1.45 Å, 2 Gd at 2.36–3.20 Å
O ×8; neighbours 2 B at 1.47–1.51 Å, 2 Gd at 2.42–2.53 Å
O ×8; neighbours 2 B at 1.44 Å, 1 Gd at 2.31 Å
Volume 90.6 Å³ per formula unit, formation energy -3.104 eV/atom

---

Gd2B4O9
Space group P-1 (No. 2), 30 atoms in the conventional cell
Cell: a = 6.164 Å, b = 6.446 Å, c = 7.503 Å, α = 102.38 °, β = 97.11 °, γ = 102.62 °
Gd ×2; neighbours 10 O at 2.28–2.62 Å
Gd ×2; neighbours 9 O at 2.32–2.67 Å
B ×2; neighbours 3 O at 1.36–1.39 Å
B ×2; neighbours 4 O at 1.46–1.55 Å
B ×2; neighbours 4 O at 1.44–1.50 Å
B ×2; neighbours 4 O at 1.42–1.48 Å
O ×2; neighbours 1 B at 1.47 Å, 3 Gd at 2.28–2.37 Å
O ×2; neighbours 2 B at 1.46–1.55 Å, 2 Gd at 2.54 Å
O ×2; neighbours 1 B at 1.46 Å, 3 Gd at 2.36–2.44 Å
O ×2; neighbours 2 B at 1.39–1.50 Å, 2 Gd at 2.54–2.67 Å
O ×2; neighbours 2 B at 1.45 Å, 2 Gd at 2.62 Å
O ×2; neighbours 2 B at 1.42–1.44 Å, 1 Gd at 2.32 Å
O ×2; neighbours 2 B at 1.36–1.48 Å, 1 Gd at 2.50 Å
O ×2; neighbours 1 B at 1.36 Å, 3 Gd at 2.42–2.59 Å
O ×2; neighbours 2 B at 1.46–1.49 Å, 2 Gd at 2.42–2.56 Å
Volume 139.8 Å³ per formula unit, formation energy -3.204 eV/atom

---

Gd2B4O9
Space group C2/c (No. 15), 300 atoms in the conventional cell
Cell: a = 25.243 Å, b = 4.407 Å, c = 24.785 Å, β = 99.84 °
Gd ×8; neighbours 11 O at 2.28–3.25 Å
Gd ×8; neighbours 10 O at 2.30–3.14 Å
Gd ×8; neighbours 10 O at 2.31–2.99 Å
Gd ×8; neighbours 9 O at 2.24–3.08 Å
Gd ×8; neighbours 11 O at 2.29–3.06 Å
B ×8; neighbours 4 O at 1.42–1.49 Å
B ×8; neighbours 4 O at 1.48–1.51 Å
B ×8; neighbours 4 O at 1.43–1.49 Å
B ×8; neighbours 4 O at 1.41–1.50 Å
B ×8; neighbours 4 O at 1.43–1.50 Å
B ×8; neighbours 4 O at 1.43–1.49 Å
B ×8; neighbours 4 O at 1.41–1.50 Å
B ×8; neighbours 4 O at 1.39–1.57 Å
B ×8; neighbours 4 O at 1.42–1.51 Å
B ×8; neighbours 4 O at 1.45–1.49 Å
O ×8; neighbours 2 B at 1.47–1.53 Å, 2 Gd at 2.43–2.56 Å
O ×8; neighbours 2 B at 1.42–1.50 Å, 2 Gd at 2.30–2.84 Å
O ×8; neighbours 2 B at 1.49 Å, 1 Gd at 2.29 Å
O ×8; neighbours 2 B at 1.46–1.51 Å, 2 Gd at 2.42–2.51 Å
O ×8; neighbours 2 B at 1.46–1.50 Å, 3 Gd at 2.24–3.08 Å
O ×4; neighbours 2 B at 1.50 Å, 2 Gd at 2.42 Å
O ×8; neighbours 2 B at 1.49–1.50 Å, 2 Gd at 2.43–2.71 Å
O ×8; neighbours 1 B at 1.42 Å, 3 Gd at 2.36–2.55 Å
O ×8; neighbours 2 B at 1.43–1.50 Å, 2 Gd at 2.38–2.75 Å
O ×8; neighbours 2 B at 1.45–1.47 Å, 3 Gd at 2.40–3.25 Å
O ×8; neighbours 2 B at 1.43–1.47 Å, 2 Gd at 2.28–3.19 Å
O ×8; neighbours 2 B at 1.45–1.49 Å, 2 Gd at 2.50–2.77 Å
O ×8; neighbours 2 B at 1.46 Å, 2 Gd at 2.44–2.55 Å
O ×8; neighbours 1 B at 1.41 Å, 3 Gd at 2.38–2.48 Å
O ×8; neighbours 2 B at 1.46–1.49 Å, 2 Gd at 2.47–2.67 Å
O ×8; neighbours 1 B at 1.43 Å, 3 Gd at 2.31–2.45 Å
O ×8; neighbours 2 B at 1.48 Å, 2 Gd at 2.36–2.61 Å
O ×8; neighbours 1 B at 1.39 Å, 3 Gd at 2.31–3.06 Å
O ×8; neighbours 1 B at 1.41 Å, 3 Gd at 2.31–2.54 Å
O ×8; neighbours 2 B at 1.51–1.57 Å, 2 Gd at 2.36–2.50 Å
O ×8; neighbours 2 B at 1.48 Å, 2 Gd at 2.71–3.14 Å
O ×8; neighbours 2 B at 1.49 Å, 2 Gd at 2.41–2.74 Å
O ×8; neighbours 2 B at 1.48 Å, 2 Gd at 2.30–2.58 Å
Volume 135.8 Å³ per formula unit, formation energy -3.195 eV/atom

---

Gd5B3O13
Space group P6_3/m (No. 176), 42 atoms in the conventional cell
Cell: a = 8.916 Å, c = 6.774 Å
Gd ×6; neighbours 9 O at 2.20–3.18 Å
Gd ×4; neighbours 9 O at 2.34–2.62 Å
B ×6; neighbours 4 O at 1.46–1.48 Å
O ×6; neighbours 1 B at 1.46 Å, 3 Gd at 2.28–2.34 Å
O ×12; neighbours 1 B at 1.48 Å, 4 Gd at 2.32–3.18 Å
O ×6; neighbours 1 B at 1.46 Å, 3 Gd at 2.36–2.48 Å
O ×2; neighbours 3 Gd at 2.20 Å
Volume 233.2 Å³ per formula unit, formation energy -3.281 eV/atom
Same arrangement of atoms: Dy5B3O13

---

GdBO3
Space group P6_3/mmc (No. 194), 10 atoms in the conventional cell
Cell: a = 5.219 Å, c = 6.480 Å
Gd ×2; neighbours 6 O at 2.30 Å
B ×2; neighbours 3 O at 1.38 Å
O ×6; neighbours 1 B at 1.38 Å, 2 Gd at 2.30 Å
Volume 76.4 Å³ per formula unit, formation energy -3.208 eV/atom

---

Sr3Gd2B4O12
Space group Pna2_1 (No. 33), 84 atoms in the conventional cell
Cell: a = 7.284 Å, b = 8.681 Å, c = 16.251 Å
Sr ×4; neighbours 8 O at 2.41–2.89 Å
Sr ×4; neighbours 9 O at 2.46–3.23 Å
Sr ×4; neighbours 9 O at 2.46–2.94 Å
Gd ×4; neighbours 8 O at 2.30–2.51 Å
Gd ×4; neighbours 8 O at 2.25–3.16 Å
B ×4; neighbours 3 O at 1.37–1.38 Å
B ×4; neighbours 3 O at 1.38 Å
B ×4; neighbours 3 O at 1.37–1.39 Å
B ×4; neighbours 3 O at 1.35–1.39 Å
O ×4; neighbours 1 B at 1.39 Å, 3 Gd at 2.40–2.51 Å
O ×4; neighbours 1 B at 1.37 Å, 3 Sr at 2.41–2.50 Å
O ×4; neighbours 1 B at 1.38 Å, 1 Gd at 2.25 Å, 2 Sr at 2.46–2.57 Å
O ×4; neighbours 1 B at 1.35 Å, 1 Gd at 2.30 Å, 2 Sr at 2.48–2.51 Å
O ×4; neighbours 1 B at 1.37 Å, 1 Gd at 2.38 Å, 2 Sr at 2.53–2.56 Å
O ×4; neighbours 1 B at 1.38 Å, 1 Gd at 2.40 Å, 4 Sr at 2.64–3.23 Å
O ×4; neighbours 1 B at 1.39 Å, 2 Gd at 2.46 Å, 2 Sr at 2.91–2.94 Å
O ×4; neighbours 1 B at 1.36 Å, 1 Gd at 2.38 Å, 2 Sr at 2.57 Å
O ×4; neighbours 1 B at 1.37 Å, 1 Gd at 2.42 Å, 3 Sr at 2.75–2.89 Å
O ×4; neighbours 1 B at 1.39 Å, 3 Gd at 2.46–3.16 Å, 1 Sr at 2.60 Å
O ×4; neighbours 1 B at 1.38 Å, 1 Gd at 2.30 Å, 2 Sr at 2.53–2.63 Å
O ×4; neighbours 1 B at 1.38 Å, 1 Gd at 2.40 Å, 3 Sr at 2.64–2.82 Å
Volume 256.9 Å³ per formula unit, formation energy -3.302 eV/atom

---

Gd3WBO9
Space group P6_3 (No. 173), 28 atoms in the conventional cell
Cell: a = 8.507 Å, c = 5.380 Å
Gd ×6; neighbours 8 O at 2.27–2.58 Å
B ×2; neighbours 3 O at 1.37 Å
W ×2; neighbours 6 O at 1.87–1.98 Å
O ×6; neighbours 1 B at 1.37 Å, 3 Gd at 2.35–2.58 Å
O ×6; neighbours 1 W at 1.98 Å, 3 Gd at 2.38–2.50 Å
O ×6; neighbours 1 W at 1.87 Å, 2 Gd at 2.27–2.30 Å
Volume 168.6 Å³ per formula unit, formation energy -3.326 eV/atom
Same arrangement of atoms: Eu3WBO9, Sm3WBO9, Dy3WBO9, Tb3WBO9

---

GdOs2B2
Space group Fddd (No. 70), 40 atoms in the conventional cell
Cell: a = 6.625 Å, b = 8.954 Å, c = 9.832 Å
Gd ×8; neighbours 6 B at 2.77–3.01 Å, 10 Os at 3.00–3.58 Å, 4 Gd at 3.71 Å
B ×16; neighbours 4 Os at 2.06–2.18 Å, 3 Gd at 2.77–3.01 Å
Os ×16; neighbours 4 B at 2.06–2.18 Å, 3 Os at 2.70–2.79 Å, 5 Gd at 3.00–3.58 Å
Volume 72.9 Å³ per formula unit, formation energy -0.385 eV/atom